Average K voltages between lowest structures, 0 K (calculated, from a machine-learned potential, ±0.14 V)

{"composition without K": "Cs2CuF6", "step": "Cs2CuF6 to Cs2KCuF6", "K per unit of it": "0 to 1", "voltage against K metal (V)": "6.82"}
{"composition without K": "Cs2MnF6", "step": "Cs2MnF6 to Cs2KMnF6", "K per unit of it": "0 to 1", "voltage against K metal (V)": "4.27"}
{"composition without K": "Cs2NiF6", "step": "Cs2NiF6 to Cs2KNiF6", "K per unit of it": "0 to 1", "voltage against K metal (V)": "5.24"}

* * *

Reactions of solids, 0 K

2 CsF + ZnCl2 ⟶ 2 CsCl + ZnF2   −130 ± 5 kJ/mol
2 BeCl2 + ZrBr4 ⟶ 2 BeBr2 + ZrCl4   2 ± 8 kJ/mol
3 CaSe + 2 YF3 ⟶ 3 CaF2 + Y2Se3   51 ± 40 kJ/mol
4 LaN + 3 HfSe2 ⟶ 2 La2Se3 + Hf3N4   −991 ± 60 kJ/mol
3 KI + GaF3 ⟶ 3 KF + GaI3   192 ± 7 kJ/mol
K3N + YCl3 ⟶ 3 KCl + YN   −851 ± 30 kJ/mol
LaN + LuF3 ⟶ LaF3 + LuN   −156 ± 20 kJ/mol
K3N + GdBr3 ⟶ 3 KBr + GdN   −873 ± 30 kJ/mol
ScI3 + LaN ⟶ ScN + LaI3   −312 ± 20 kJ/mol
MgTe + CdCl2 ⟶ MgCl2 + CdTe   −144 ± 14 kJ/mol

* * *

Mixtures of solids and their lowest-energy products at 0 K

CsF + CeF4 ⟶ CsCeF5
Formation energies (kJ/mol): CsF -555; CeF4 -1905; CsCeF5 -2551.
ΔE = 1×(-2551) − 1×(-555) − 1×(-1905) = -91 ± 5 kJ/mol

HgTe + Lu2Te3: no products of lower energy found

As2Te3 + NiTe ⟶ 4 Te + NiAs2
Formation energies (kJ/mol): As2Te3 -4; NiTe -55; Te 0; NiAs2 -90.
ΔE = 4×(0) + 1×(-90) − 1×(-4) − 1×(-55) = -31 ± 30 kJ/mol

* * *

Relaxed crystal structures (±1.2 kcal/mol per atom)

### Cs2VH2O2F4
Space group C2/c (No. 15), 44 atoms in the conventional cell
Cell: a = 6.400 Å, b = 15.267 Å, c = 6.910 Å, β = 92.90 °
Cs ×4 at 0.5000 0.2525 0.7500; neighbours 8 F at 2.97–3.54 Å, 5 O at 3.20–3.62 Å
Cs ×4 at 0.0000 0.0475 0.7500; neighbours 8 F at 2.91–3.50 Å, 3 O at 3.24–3.30 Å
V ×4 at 0.0000 0.3694 0.7500; neighbours 2 O at 1.62–2.23 Å, 4 F at 1.92–1.95 Å
H ×8 at 0.5468 0.0519 0.8595; neighbours 1 O at 0.97 Å
O ×4 at 0.0000 0.2634 0.7500; neighbours 1 V at 1.62 Å, 5 Cs at 3.20–3.46 Å
O ×4 at 0.5000 0.0154 0.7500; neighbours 2 H at 0.97 Å, 1 V at 2.23 Å, 3 Cs at 3.24–3.62 Å
F ×8 at 0.2393 0.3899 0.9220; neighbours 1 V at 1.92 Å, 4 Cs at 2.91–3.54 Å
F ×8 at 0.6768 0.1132 0.0320; neighbours 1 V at 1.95 Å, 4 Cs at 3.06–3.50 Å
Volume 168.6 Å³ per formula unit, formation energy -641 kcal/mol

---

### Cs3HS2F12
Space group Pbam (No. 55), 36 atoms in the conventional cell
Cell: a = 10.057 Å, b = 10.290 Å, c = 6.201 Å
Cs ×2 at 0.5000 0.0000 0.5000; neighbours 16 F at 3.03–3.74 Å, 2 H at 3.10 Å
Cs ×4 at 0.7949 0.2056 0.0000; neighbours 12 F at 2.97–3.48 Å
H ×2 at 0.5000 0.0000 0.0000; neighbours 2 Cs at 3.10 Å
S ×4 at 0.5992 0.3747 0.5000; neighbours 5 F at 1.60–1.77 Å
F ×8 at 0.6772 0.4625 0.6898; neighbours 1 S at 1.68 Å, 3 Cs at 3.17–3.48 Å
F ×8 at 0.9540 0.7648 0.2979; neighbours 1 S at 1.77 Å, 3 Cs at 3.03–3.17 Å
F ×4 at 0.7297 0.2864 0.5000; neighbours 1 S at 1.60 Å, 4 Cs at 3.28–3.74 Å
F ×4 at 0.8902 0.4787 0.0000; neighbours 4 Cs at 2.97–3.30 Å
Volume 320.9 Å³ per formula unit, formation energy -894 kcal/mol

---

### Cs2HfF6
Space group P-3m1 (No. 164), 9 atoms in the conventional cell
Cell: a = 6.324 Å, c = 4.939 Å
Cs ×2 at 0.3333 0.6667 0.6954; neighbours 12 F at 3.06–3.27 Å
Hf ×1 at 0.0000 0.0000 0.0000; neighbours 6 F at 2.00 Å
F ×6 at 0.8476 0.1524 0.7770; neighbours 1 Hf at 2.00 Å, 4 Cs at 3.06–3.27 Å
Volume 171.1 Å³ per formula unit, formation energy -767 kcal/mol

---

### Cs6Hf5O4F26
Space group C2/m (No. 12), 82 atoms in the conventional cell
Cell: a = 22.696 Å, b = 6.665 Å, c = 10.889 Å, β = 112.87 °
Cs ×4 at 0.6389 0.5000 0.5836; neighbours 9 F at 3.02–3.77 Å, 4 O at 3.26–4.00 Å
Cs ×4 at 0.5756 0.0000 0.2226; neighbours 12 F at 2.96–3.58 Å, 1 O at 3.44 Å
Cs ×4 at 0.6690 0.0000 0.9319; neighbours 11 F at 2.86–3.78 Å
Hf ×4 at 0.9314 0.0000 0.0389; neighbours 7 F at 1.96–2.18 Å, 1 O at 2.45 Å
Hf ×4 at 0.7941 0.0000 0.7340; neighbours 6 F at 1.98–2.10 Å, 1 O at 2.44 Å
Hf ×2 at 0.5000 0.0000 0.5000; neighbours 6 F at 2.00 Å
O ×4 at 0.9672 0.0000 0.2826; neighbours 1 Hf at 2.45 Å, 2 Cs at 3.26–4.00 Å
O ×4 at 0.6947 0.0000 0.5368; neighbours 1 Hf at 2.44 Å, 3 Cs at 3.44–3.67 Å
F ×8 at 0.8603 0.1760 0.8839; neighbours 2 Hf at 2.10–2.17 Å, 2 Cs at 3.07–3.19 Å
F ×4 at 0.5357 0.5000 0.1159; neighbours 2 Hf at 2.09–2.18 Å, 2 Cs at 3.53 Å
F ×4 at 0.8622 0.0000 0.1078; neighbours 1 Hf at 1.98 Å, 3 Cs at 3.37–3.40 Å
F ×8 at 0.9637 0.2892 0.5821; neighbours 1 Hf at 2.01 Å, 2 Cs at 2.96–3.02 Å
F ×8 at 0.8133 0.1965 0.6187; neighbours 1 Hf at 1.98 Å, 2 Cs at 3.10–3.17 Å
F ×8 at 0.7346 0.1967 0.7624; neighbours 1 Hf at 1.99 Å, 3 Cs at 3.05–3.78 Å
F ×8 at 0.9532 0.2792 0.0956; neighbours 1 Hf at 1.96 Å, 3 Cs at 2.97–3.58 Å
F ×4 at 0.9171 0.5000 0.3419; neighbours 1 Hf at 2.00 Å, 3 Cs at 2.86–3.77 Å
Volume 758.8 Å³ per formula unit, formation energy -2968 kcal/mol

---

### CsHgF3
Space group Pm-3m (No. 221), 5 atoms in the conventional cell
Cell: a = 4.539 Å
Cs ×1 at 0.0000 0.0000 0.0000; neighbours 12 F at 3.21 Å
Hg ×1 at 0.5000 0.5000 0.5000; neighbours 6 F at 2.27 Å
F ×3 at 0.0000 0.5000 0.5000; neighbours 2 Hg at 2.27 Å, 4 Cs at 3.21 Å
Volume 93.5 Å³ per formula unit, formation energy -250 kcal/mol

---

### Cs2HgIrF6
Space group I4/mmm (No. 139), 20 atoms in the conventional cell
Cell: a = 6.762 Å, c = 9.641 Å
Cs ×4 at 0.0000 0.5000 0.7500; neighbours 12 F at 3.41 Å
Hg ×2 at 0.5000 0.5000 0.0000
Ir ×2 at 0.5000 0.5000 0.5000; neighbours 6 F at 1.93–1.95 Å
F ×8 at 0.2013 0.2013 0.0000; neighbours 1 Ir at 1.93 Å, 4 Cs at 3.43 Å
F ×4 at 0.5000 0.5000 0.7025; neighbours 1 Ir at 1.95 Å, 4 Cs at 3.41 Å
Volume 220.4 Å³ per formula unit, formation energy -465 kcal/mol

* * *

Cs3AF6 in Fm-3m (No. 225): A = As, Sb and Bi (±0.7 kcal/mol per atom)

Cs3AsF6: a 9.604 Å; volume per formula unit 221.4 Å³; A–F distance 2.04 Å; formation energy from the elements −602 kcal/mol. Cs3SbF6: a 9.893 Å; volume per formula unit 242.1 Å³; A–F distance 2.18 Å; formation energy from the elements −622 kcal/mol. Cs3BiF6: a 10.002 Å; volume per formula unit 250.1 Å³; A–F distance 2.24 Å; formation energy from the elements −621 kcal/mol.

* * *

Reactions of solids, 0 K

6 CsF + Lu2Se3 -> 3 Cs2Se + 2 LuF3   -134 ± 50 kJ/mol
2 GaN + La2Te3 -> Ga2Te3 + 2 LaN   404 ± 30 kJ/mol
K2Te + CdF2 -> 2 KF + CdTe   -190 ± 17 kJ/mol
K2S + SrBr2 -> 2 KBr + SrS   -181 ± 13 kJ/mol
3 MgTe + Lu2O3 -> 3 MgO + Lu2Te3   -32 ± 30 kJ/mol
3 Cs2S + 2 AlCl3 -> 6 CsCl + Al2S3   -797 ± 40 kJ/mol
3 MgO + 2 LuI3 -> 3 MgI2 + Lu2O3   -93 ± 20 kJ/mol
2 CsF + BeO -> Cs2O + BeF2   347 ± 10 kJ/mol
3 CaBr2 + 2 YCl3 -> 3 CaCl2 + 2 YBr3   -19 ± 12 kJ/mol
2 Gd2O3 + 3 HfCl4 -> 4 GdCl3 + 3 HfO2   -742 ± 40 kJ/mol

* * *

Relaxed crystal structures (±0.03 eV/atom)

Cs2TlRuF6
Space group I4/mmm (No. 139), 20 atoms in the conventional cell
Cell: a = 6.494 Å, c = 9.268 Å
Cs ×4 at 0.5000 0.0000 0.2500; neighbours 12 F at 3.26–3.28 Å
Tl ×2 at 0.5000 0.5000 0.0000; neighbours 6 F at 2.60 Å
Ru ×2 at 0.0000 0.0000 0.0000; neighbours 6 F at 1.97–2.03 Å
F ×4 at 0.0000 0.0000 0.2190; neighbours 1 Ru at 2.03 Å, 1 Tl at 2.60 Å, 4 Cs at 3.26 Å
F ×8 at 0.2851 0.7149 0.5000; neighbours 1 Ru at 1.97 Å, 1 Tl at 2.62 Å, 4 Cs at 3.28 Å
Volume 195.4 Å³ per formula unit, formation energy -2.316 eV/atom

CsSbF4
Space group Pbam (No. 55), 48 atoms in the conventional cell
Cell: a = 9.456 Å, b = 15.485 Å, c = 6.296 Å
Cs ×4 at 0.4071 0.1157 0.5000; neighbours 12 F at 3.13–3.24 Å
Cs ×4 at 0.6329 0.2384 0.0000; neighbours 12 F at 2.99–3.56 Å
Sb ×4 at 0.7871 0.0024 0.0000; neighbours 5 F at 1.93–2.27 Å
Sb ×4 at 0.0341 0.8724 0.5000; neighbours 5 F at 1.94–2.23 Å
F ×8 at 0.3424 0.9517 0.2207; neighbours 1 Sb at 1.98 Å, 3 Cs at 3.13–3.26 Å
F ×4 at 0.6636 0.9034 0.0000; neighbours 1 Sb at 1.93 Å, 4 Cs at 3.20–3.56 Å
F ×8 at 0.1206 0.0843 0.2557; neighbours 2 Sb at 2.23–2.27 Å, 2 Cs at 3.15–3.18 Å
F ×4 at 0.6079 0.2823 0.5000; neighbours 1 Sb at 1.94 Å, 4 Cs at 3.20–3.24 Å
F ×8 at 0.3838 0.2957 0.2762; neighbours 1 Sb at 2.00 Å, 3 Cs at 2.99–3.13 Å
Volume 115.2 Å³ per formula unit, formation energy -2.702 eV/atom

CsSbF6
Space group R-3 (No. 148), 24 atoms in the conventional cell
Cell: a = 7.777 Å, c = 8.006 Å
Cs ×3 at 0.0000 0.0000 0.5000; neighbours 12 F at 3.07–3.27 Å
Sb ×3 at 0.3333 0.6667 0.6667; neighbours 6 F at 1.88 Å
F ×18 at 0.1697 0.7197 0.5288; neighbours 1 Sb at 1.88 Å, 2 Cs at 3.07–3.27 Å
Volume 139.8 Å³ per formula unit, formation energy -2.762 eV/atom

CsSb2F7
Space group C2/c (No. 15), 40 atoms in the conventional cell
Cell: a = 19.541 Å, b = 5.249 Å, c = 7.072 Å, β = 96.42 °
Cs ×4 at 0.5000 0.2876 0.2500; neighbours 12 F at 2.98–3.32 Å
Sb ×8 at 0.8339 0.2569 0.2380; neighbours 4 F at 1.93–2.21 Å
F ×4 at 0.7500 0.7500 0.5000; neighbours 2 Sb at 2.21 Å
F ×8 at 0.8375 0.6036 0.1508; neighbours 1 Sb at 1.93 Å, 1 Cs at 3.32 Å
F ×8 at 0.8822 0.1314 0.0337; neighbours 1 Sb at 1.93 Å, 2 Cs at 3.18–3.25 Å
F ×8 at 0.9293 0.6853 0.8552; neighbours 1 Sb at 1.98 Å, 3 Cs at 2.98–3.22 Å
Volume 180.2 Å³ per formula unit, formation energy -2.589 eV/atom

* * *

Reactions of solids, 0 K

2 CsF + CaSe ⟶ Cs2Se + CaF2   -49 ± 17 kJ/mol
3 CaO + Ga2Se3 ⟶ 3 CaSe + Ga2O3   -175 ± 30 kJ/mol
6 SrF2 + Zr3N4 ⟶ 2 Sr3N2 + 3 ZrF4   2200 ± 80 kJ/mol
Na2Se + CaTe ⟶ Na2Te + CaSe   -35 ± 14 kJ/mol
Be3N2 + 2 LuF3 ⟶ 3 BeF2 + 2 LuN   89 ± 40 kJ/mol
3 Na2Te + Y2Se3 ⟶ 3 Na2Se + Y2Te3   111 ± 40 kJ/mol
MgTe + BaI2 ⟶ MgI2 + BaTe   45 ± 14 kJ/mol
Al2S3 + 2 GaBr3 ⟶ 2 AlBr3 + Ga2S3   -28 ± 30 kJ/mol

* * *

4 CsF + ZrBr4 = 4 CsBr + ZrF4
Formation energies (eV): CsF -5.76; ZrBr4 -7.22; CsBr -4.15; ZrF4 -19.89.
ΔE = 4×(-4.15) + 1×(-19.89) − 4×(-5.76) − 1×(-7.22) = -6.23 ± 0.09 eV

Cs2Se + CdI2 = 2 CsI + CdSe
Formation energies (eV): Cs2Se -3.88; CdI2 -2.13; CsI -3.61; CdSe -1.51.
ΔE = 2×(-3.61) + 1×(-1.51) − 1×(-3.88) − 1×(-2.13) = -2.72 ± 0.18 eV

4 RbF + ZrCl4 = 4 RbCl + ZrF4
Formation energies (eV): RbF -5.779; ZrCl4 -10.244; RbCl -4.519; ZrF4 -19.887.
ΔE = 4×(-4.519) + 1×(-19.887) − 4×(-5.779) − 1×(-10.244) ≈ -4.60 ± 0.09 eV

3 ZnF2 + Nd2Se3 = 3 ZnSe + 2 NdF3
Formation energies (eV): ZnF2 -8.01; Nd2Se3 -11.03; ZnSe -1.85; NdF3 -17.61.
ΔE = 3×(-1.85) + 2×(-17.61) − 3×(-8.01) − 1×(-11.03) = -5.71 ± 0.4 eV

3 SrI2 + 2 GaBr3 = 3 SrBr2 + 2 GaI3
Formation energies (eV): SrI2 -5.885; GaBr3 -3.870; SrBr2 -7.359; GaI3 -2.330.
ΔE = 3×(-7.359) + 2×(-2.330) − 3×(-5.885) − 2×(-3.870) ≈ -1.34 ± 0.12 eV

3 Na2S + 2 GaI3 = 6 NaI + Ga2S3
Formation energies (eV): Na2S -3.852; GaI3 -2.330; NaI -3.005; Ga2S3 -4.337.
ΔE = 6×(-3.005) + 1×(-4.337) − 3×(-3.852) − 2×(-2.330) ≈ -6.15 ± 0.4 eV

* * *

Mixtures of solids and their lowest-energy products at 0 K

CsF + Ti: no products of lower energy found

B2S3 + 2 Ce -> 2 B + Ce2S3
Formation energies (kJ/mol): B2S3 -277; Ce 0; B 0; Ce2S3 -1189.
ΔE = 2×(0) + 1×(-1189) − 1×(-277) − 2×(0) = -912 ± 20 kJ/mol

Gd2Se3 + PbSe2 -> 2 GdSe2 + PbSe
Formation energies (kJ/mol): Gd2Se3 -1044.3; PbSe2 -93.5; GdSe2 -530.1; PbSe -97.9.
ΔE = 2×(-530.1) + 1×(-97.9) − 1×(-1044.3) − 1×(-93.5) ≈ -20 ± 20 kJ/mol

Er2Se3 + Mg -> 2 ErSe + MgSe
Formation energies (kJ/mol): Er2Se3 -1042.3; Mg 0.0; ErSe -385.8; MgSe -293.7.
ΔE = 2×(-385.8) + 1×(-293.7) − 1×(-1042.3) − 1×(0.0) ≈ -23 ± 20 kJ/mol

DyN + Li3N: no products of lower energy found

6 HgBr2 + 6 Ni -> Hg2Br2 + 5 NiBr2 + NiHg4
Formation energies (kJ/mol): HgBr2 -163; Ni 0; Hg2Br2 -191; NiBr2 -206; NiHg4 -29.
ΔE = 1×(-191) + 5×(-206) + 1×(-29) − 6×(-163) − 6×(0) = -272 ± 50 kJ/mol

Sm2Te3 + Y2Te3: no products of lower energy found

Ga2Se3 + Np2Se5: no products of lower energy found

SnO2 + Al2O3: no products of lower energy found

3 AsF5 + 5 Lu -> 3 As + 5 LuF3
Formation energies (kJ/mol): AsF5 -1275.8; Lu 0.0; As 0.0; LuF3 -1683.2.
ΔE = 3×(0.0) + 5×(-1683.2) − 3×(-1275.8) − 5×(0.0) ≈ -4589 ± 40 kJ/mol